Lowest-energy products of mixtures of solids, 0 K (computed)

WF6 + 2 Ho → W + 2 HoF3   -16.71 ± 0.18 eV
CaBr2 + Au: no products of lower energy found
LuCl3 + 3 KCl → K3LuCl6   -0.13 ± 0.07 eV
AsCl3 + CoCl2: no products of lower energy found
K2Te + Pr: no products of lower energy found
3 SiTe2 + 3 Ru → 4 Te + Ru2Si3 + RuTe2   -4.52 ± 0.5 eV
MoS2 + US3: no products of lower energy found
PmCl3 + SbCl3: no products of lower energy found

---

WF6 + Ir: no products of lower energy found
ThO2 + MgO: no products of lower energy found
2 CeN + U = Ce + CeUN2   -0.01 ± 0.4 eV
RuBr3 + PdBr2: no products of lower energy found
3 Rb2S + 2 Ce = 5 Rb + CeS + RbCeS2   -2.43 ± 0.4 eV
UO3 + Mn = MnO + UO2   -2.50 ± 0.1 eV